## Mixtures of solids and their lowest-energy products at 0 K (calculated)

3 Nb2O5 + 7 Mn = 4 MnO + Mn3Nb6O11   -4.54 ± 0.6 eV
3 PaBr5 + Al = AlBr3 + 3 PaBr4   -2.76 ± 0.4 eV
BiCl3 + W: no products of lower energy found
3 Pr2S3 + 5 GeS = 2 Ge + Pr6Ge3S14   -0.78 ± 0.9 eV
SiSe2 + 4 Li = Si + 2 Li2Se   -7.15 ± 0.3 eV
UO3 + Cd = CdO + UO2   -1.08 ± 0.1 eV
HgS + Li2S: no products of lower energy found
CuTe + Sc2Te3: no products of lower energy found

* * *

Sm2Se3 + Lu = LuSe + 2 SmSe
Formation energies (kcal/mol): Sm2Se3 -251; Lu 0; LuSe -84; SmSe -104.
ΔE = 1×(-84) + 2×(-104) − 1×(-251) − 1×(0) = -41 ± 5 kcal/mol

Hg2Cl2 + Pt: no products of lower energy found

GdN + YN: no products of lower energy found

3 Ag2S + 2 Pu = 6 Ag + Pu2S3
Formation energies (kcal/mol): Ag2S -7.1; Pu 0.0; Ag 0.0; Pu2S3 -250.6.
ΔE = 6×(0.0) + 1×(-250.6) − 3×(-7.1) − 2×(0.0) ≈ -229 ± 20 kcal/mol

BeF2 + Pd: no products of lower energy found

MoF6 + BF3: no products of lower energy found

10 UTe3 + 15 Pd = Pd9Te4 + 6 PdTe + 10 UTe2
Formation energies (kcal/mol): UTe3 -78.05; Pd 0.00; Pd9Te4 -111.39; PdTe -17.93; UTe2 -74.24.
ΔE = 1×(-111.39) + 6×(-17.93) + 10×(-74.24) − 10×(-78.05) − 15×(0.00) ≈ -181 ± 40 kcal/mol

TcI4 + CoI2: no products of lower energy found